# Crystal structures (calculated, from a machine-learned potential, ±0.03 eV per atom)

Na14Zn4La4Si5S7O48
Space group P1 (No. 1), 246 atoms in the conventional cell
Cell: a = 9.074 Å, b = 16.282 Å, c = 22.160 Å, α = 89.08 °, β = 88.29 °, γ = 88.64 °
Na: neighbours 4 to 9 O at 2.18–3.04 Å
La: neighbours 7 to 9 O at 2.24–3.29 Å
Zn: neighbours 4 to 5 O at 1.88–2.32 Å
Si: neighbours 4 O at 1.59–1.68 Å
S: neighbours 4 O at 1.45–1.51 Å
O: neighbours 0 to 1 Si at 1.59–1.68 Å, 0 to 2 Zn at 1.88–2.32 Å, 0 to 2 La at 2.24–3.29 Å, 0 to 4 Na at 2.18–3.04 Å, 0 to 1 S at 1.45–1.51 Å
Volume 1090.4 Å³ per formula unit, formation energy -197.09 eV per formula unit

Na10Zn4La4Si3S9O48
Space group P1 (No. 1), 234 atoms in the conventional cell
Cell: a = 8.959 Å, b = 16.166 Å, c = 22.341 Å, α = 91.41 °, β = 90.49 °, γ = 90.15 °
Na: neighbours 4 to 8 O at 2.17–3.04 Å
La: neighbours 7 to 9 O at 2.18–3.39 Å
Zn: neighbours 3 to 5 O at 1.82–2.32 Å
Si: neighbours 4 O at 1.60–1.67 Å
S: neighbours 4 O at 1.43–1.51 Å
O: neighbours 0 to 1 S at 1.43–1.51 Å, 0 to 2 La at 2.18–3.39 Å, 0 to 3 Na at 2.17–3.04 Å, 0 to 1 Zn at 1.82–2.32 Å, 0 to 1 Si at 1.60–1.67 Å
Volume 1078.2 Å³ per formula unit, formation energy -179.01 eV per formula unit

Na4Zn2La2SiS5O24
Space group P1 (No. 1), 114 atoms in the conventional cell
Cell: a = 8.688 Å, b = 8.758 Å, c = 22.552 Å, α = 88.77 °, β = 87.25 °, γ = 62.71 °
Na: neighbours 4 to 8 O at 2.22–3.03 Å
La: neighbours 8 to 9 O at 2.17–3.10 Å
Zn: neighbours 4 to 6 O at 1.85–2.33 Å
Si: neighbours 4 O at 1.60–1.66 Å
S: neighbours 4 O at 1.44–1.52 Å
O: neighbours 0 to 1 S at 1.44–1.52 Å, 0 to 1 Zn at 1.85–2.33 Å, 0 to 3 Na at 2.22–3.03 Å, 0 to 2 La at 2.17–3.10 Å, 0 to 1 Si at 1.60–1.66 Å
Volume 507.7 Å³ per formula unit, formation energy -84.93 eV per formula unit

Na4La2Zr2Si3S3O24
Space group P1 (No. 1), 114 atoms in the conventional cell
Cell: a = 8.810 Å, b = 9.021 Å, c = 23.675 Å, α = 89.24 °, β = 89.13 °, γ = 60.94 °
Na: neighbours 5 to 8 O at 2.22–3.03 Å
La: neighbours 6 to 8 O at 2.20–3.40 Å, 0 to 1 Si at 3.02 Å
Zr: neighbours 6 to 7 O at 1.92–2.50 Å
Si: neighbours 4 O at 1.59–1.68 Å, 0 to 1 La at 3.02 Å
S: neighbours 4 O at 1.45–1.50 Å
O: neighbours 0 to 1 Si at 1.59–1.68 Å, 0 to 2 La at 2.20–3.40 Å, 0 to 2 Na at 2.22–3.03 Å, 0 to 1 S at 1.45–1.50 Å, 0 to 1 Zr at 1.92–2.50 Å
Volume 548.2 Å³ per formula unit, formation energy -103.22 eV per formula unit

---

# Crystal structure (±0.7 kcal/mol per atom)

Na2La4Zr4Si3S9O48
Space group P1 (No. 1), 210 atoms in the conventional cell
Cell: a = 8.900 Å, b = 15.409 Å, c = 24.152 Å, α = 90.60 °, β = 90.62 °, γ = 90.05 °
Na: neighbours 5 to 6 O at 2.26–2.80 Å
La: neighbours 6 to 9 O at 2.13–3.33 Å
Zr: neighbours 6 O at 1.87–2.35 Å
Si: neighbours 4 O at 1.59–1.68 Å
S: neighbours 4 O at 1.44–1.50 Å
O: neighbours 0 to 1 Si at 1.59–1.68 Å, 0 to 2 La at 2.13–3.33 Å, 0 to 1 Na at 2.26–2.80 Å, 0 to 1 Zr at 1.87–2.35 Å, 0 to 1 S at 1.44–1.50 Å
Volume 1103.9 Å³ per formula unit, formation energy -4084 kcal/mol